Crystal structure (computed, from a machine-learned potential, ±1.2 kcal/mol per atom)

### PrFe6Ga6
Space group Fmmm (No. 69), 52 atoms in the conventional cell
Cell: a = 5.223 Å, b = 12.042 Å, c = 12.336 Å
Pr ×4 at 0.0000 0.5000 0.5000
Ga ×8 at 0.2500 0.2500 0.5000
Ga ×16 at 0.5000 0.3318 0.8153
Fe ×16 at 0.0000 0.1037 0.6093
Fe ×8 at 0.2500 0.0000 0.7500
Volume 194.0 Å³ per formula unit, formation energy -55 kcal/mol

---

Crystal structures (±0.05 eV per atom)

Ti6Co7Ga16
Space group Fm-3m (No. 225), 116 atoms in the conventional cell
Cell: a = 11.751 Å
Ti ×24 at 0.0000 0.0000 0.6968
Ga ×32 at 0.6213 0.6213 0.8787
Ga ×32 at 0.8459 0.8459 0.6541
Co ×4 at 0.0000 0.0000 0.0000
Co ×24 at 0.7500 0.2500 0.5000
Volume 405.6 Å³ per formula unit, formation energy -12.23 eV per formula unit

C4N9O3
Space group P1 (No. 1), 64 atoms in the conventional cell
Cell: a = 4.796 Å, b = 12.393 Å, c = 14.645 Å, α = 89.38 °, β = 89.59 °, γ = 88.52 °
C: neighbours 3 N at 1.26–1.49 Å
N: neighbours 0 to 2 C at 1.26–1.49 Å, 0 to 1 N at 1.24–1.30 Å, 0 to 3 O at 1.19–1.25 Å
O: neighbours 1 N at 1.19–1.25 Å
Volume 217.5 Å³ per formula unit, formation energy 10.37 eV per formula unit